Bond lengths by coordination number (computed)

| bond | neighbours | average length, median (Å) | average length, middle 80% (Å) | crystals | example |
| --- | --- | --- | --- | --- | --- |
| Hg–N | 2 | 2.03 | 2.02–2.26 | 8 | Hg2NI |

---

bond,neighbours,"average length, median (Å)","average length, middle 80% (Å)",crystals,example
Ir–S,6,2.39,2.35–2.41,13,MgCu2Ir4S8

---

bond,neighbours,"average length, median (Å)","average length, middle 80% (Å)",crystals,example
Dy–N,6,2.44,2.30–2.48,4,DyN

---

bond: Eu–Se, Eu–Se, Eu–Se
neighbours: 6, 8, 9
average length, median (Å): 3.07, 3.22, 3.28
average length, middle 80% (Å): 2.88–3.09, 3.10–3.29, 3.04–3.31
crystals: 13, 22, 5
example: MgEu2Se4, EuDy2Se4, Eu2Ge2Se5